Crystal structures (calculated, machine-learned potential, ±1.2 kcal/mol per atom)

### ZnFe4O6
Space group Cmc2_1 (No. 36), 44 atoms in the conventional cell
Cell: a = 2.886 Å, b = 9.846 Å, c = 15.307 Å
Zn ×4; neighbours 6 O at 2.06–2.29 Å
Fe ×4; neighbours 6 O at 1.95–2.10 Å
Fe ×4; neighbours 6 O at 1.98–2.33 Å
Fe ×4; neighbours 6 O at 1.99–2.14 Å
Fe ×4; neighbours 6 O at 1.91–2.48 Å
O ×4; neighbours 6 Fe at 2.03–2.48 Å
O ×4; neighbours 3 Fe at 1.99–2.03 Å, 2 Zn at 2.29 Å
O ×4; neighbours 3 Fe at 1.95–2.09 Å, 2 Zn at 2.17 Å
O ×4; neighbours 5 Fe at 2.03–2.14 Å
O ×4; neighbours 5 Fe at 2.04–2.13 Å
O ×4; neighbours 2 Fe at 1.91–1.98 Å, 2 Zn at 2.06 Å
Volume 108.7 Å³ per formula unit, formation energy -399 kcal/mol

---

### RbMg30BO32
Space group Pmm2 (No. 25), 64 atoms in the conventional cell
Cell: a = 8.244 Å, b = 8.616 Å, c = 8.547 Å
Rb ×1; neighbours 14 O at 2.36–3.67 Å
Mg ×1; neighbours 6 O at 1.93–2.20 Å
Mg ×1; neighbours 6 O at 1.98–2.21 Å
Mg ×1; neighbours 6 O at 1.90–2.20 Å
Mg ×1; neighbours 6 O at 1.95–2.23 Å
Mg ×1; neighbours 6 O at 2.07–2.11 Å
Mg ×1; neighbours 6 O at 2.05–2.15 Å
Mg ×4; neighbours 6 O at 2.01–2.35 Å
Mg ×4; neighbours 6 O at 2.06–2.17 Å
Mg ×2; neighbours 6 O at 1.99–2.42 Å
Mg ×2; neighbours 6 O at 2.05–2.19 Å
Mg ×2; neighbours 6 O at 2.01–2.24 Å
Mg ×2; neighbours 6 O at 2.05–2.17 Å
Mg ×2; neighbours 6 O at 2.06–2.19 Å
Mg ×2; neighbours 6 O at 2.06–2.24 Å
Mg ×2; neighbours 6 O at 2.06–2.21 Å
Mg ×2; neighbours 6 O at 2.05–2.27 Å
B ×1; neighbours 3 O at 1.42–1.46 Å
O ×1; neighbours 5 Mg at 1.90–2.19 Å, 1 Rb at 2.36 Å
O ×1; neighbours 5 Mg at 1.95–2.10 Å
O ×1; neighbours 6 Mg at 2.07–2.17 Å
O ×1; neighbours 6 Mg at 2.05–2.23 Å
O ×1; neighbours 5 Mg at 1.91–2.21 Å, 1 Rb at 2.38 Å
O ×1; neighbours 1 B at 1.46 Å, 5 Mg at 2.10–2.27 Å
O ×1; neighbours 6 Mg at 2.05–2.20 Å
O ×1; neighbours 6 Mg at 2.05–2.21 Å
O ×4; neighbours 6 Mg at 2.06–2.19 Å, 1 Rb at 3.61 Å
O ×4; neighbours 6 Mg at 2.06–2.17 Å, 1 Rb at 3.67 Å
O ×2; neighbours 1 B at 1.42 Å, 4 Mg at 2.24–2.42 Å, 1 Rb at 2.78 Å
O ×2; neighbours 6 Mg at 2.05–2.15 Å
O ×2; neighbours 6 Mg at 2.01–2.16 Å
O ×2; neighbours 6 Mg at 2.05–2.15 Å
O ×2; neighbours 5 Mg at 1.93–2.19 Å, 1 Rb at 2.38 Å
O ×2; neighbours 5 Mg at 1.98–2.13 Å
O ×2; neighbours 6 Mg at 2.07–2.20 Å
O ×2; neighbours 6 Mg at 2.06–2.24 Å
Volume 607.1 Å³ per formula unit, formation energy -4387 kcal/mol

---

### Ca4MgZnH8As4O20
Space group P-1 (No. 2), 38 atoms in the conventional cell
Cell: a = 5.542 Å, b = 5.880 Å, c = 12.919 Å, α = 88.76 °, β = 81.70 °, γ = 70.80 °
Ca ×2; neighbours 8 O at 2.35–2.81 Å
Ca ×2; neighbours 8 O at 2.36–2.78 Å
Mg ×1; neighbours 6 O at 2.01–2.12 Å
Zn ×1; neighbours 6 O at 2.03–2.14 Å
As ×2; neighbours 4 O at 1.66–1.70 Å
As ×2; neighbours 4 O at 1.66–1.70 Å
H ×2; neighbours 1 O at 0.99 Å
H ×2; neighbours 1 O at 0.99 Å
H ×2; neighbours 1 O at 0.99 Å
H ×2; neighbours 1 O at 0.99 Å
O ×2; neighbours 1 As at 1.70 Å, 1 Mg at 2.12 Å, 2 Ca at 2.45–2.67 Å
O ×2; neighbours 1 As at 1.70 Å, 1 Zn at 2.14 Å, 2 Ca at 2.42–2.69 Å
O ×2; neighbours 1 As at 1.66 Å, 2 Ca at 2.39–2.44 Å
O ×2; neighbours 1 As at 1.66 Å, 2 Ca at 2.40–2.43 Å
O ×2; neighbours 2 H at 0.99 Å, 1 Mg at 2.01 Å, 1 Ca at 2.42 Å
O ×2; neighbours 2 H at 0.99 Å, 1 Zn at 2.03 Å, 1 Ca at 2.41 Å
O ×2; neighbours 1 As at 1.70 Å, 1 Mg at 2.10 Å, 2 Ca at 2.62–2.78 Å
O ×2; neighbours 1 As at 1.70 Å, 1 Zn at 2.13 Å, 2 Ca at 2.57–2.81 Å
O ×2; neighbours 1 As at 1.68 Å, 1 Ca at 2.36 Å
O ×2; neighbours 1 As at 1.68 Å, 1 Ca at 2.35 Å
Volume 393.3 Å³ per formula unit, formation energy -1800 kcal/mol